# Relaxed crystal structures (computed, from a machine-learned potential, ±3 kJ/mol per atom)

MgMo3WTe4Se2S2
Space group R3m (No. 160), 39 atoms in the conventional cell
Cell: a = 3.357 Å, c = 87.639 Å
Mg ×3 at 0.3333 0.6667 0.5684
Te ×3 at 0.3333 0.6667 0.3844
Te ×3 at 0.3333 0.6667 0.5333
Te ×3 at 0.3333 0.6667 0.3418
Te ×3 at 0.3333 0.6667 0.4908
Mo ×3 at 0.3333 0.6667 0.2860
Mo ×3 at 0.3333 0.6667 0.4376
Mo ×3 at 0.6667 0.3333 0.5121
W ×3 at 0.6667 0.3333 0.3631
Se ×3 at 0.3333 0.6667 0.6006
Se ×3 at 0.6667 0.3333 0.3047
S ×3 at 0.6667 0.3333 0.4205
S ×3 at 0.6667 0.3333 0.4547
Volume 285.1 Å³ per formula unit, formation energy -548 kJ/mol

MgMoW2Te2Se2S2
Space group P1 (No. 1), 10 atoms in the conventional cell
Cell: a = 3.319 Å, b = 3.319 Å, c = 33.361 Å, α = 87.42 °, β = 87.33 °, γ = 60.00 °
Mg ×1 at 0.2299 0.2265 0.2299
Te ×1 at 0.8026 0.8104 0.5152
Te ×1 at 0.7660 0.7774 0.6283
Mo ×1 at 0.6099 0.5975 0.1054
W ×1 at 0.1176 0.1273 0.5718
W ×1 at 0.8548 0.8527 0.3669
Se ×1 at 0.1721 0.1715 0.4167
Se ×1 at 0.2042 0.2006 0.3171
S ×1 at 0.2911 0.2773 0.0604
S ×1 at 0.2619 0.2510 0.1506
Volume 317.7 Å³ per formula unit, formation energy -415 kJ/mol

MgMoW3Te4Se2S2
Space group R3m (No. 160), 39 atoms in the conventional cell
Cell: a = 3.369 Å, c = 119.269 Å
Mg ×3 at 0.6667 0.3333 0.9848
Te ×3 at 0.0000 0.0000 0.0953
Te ×3 at 0.3333 0.6667 0.8801
Te ×3 at 0.3333 0.6667 0.9113
Te ×3 at 0.0000 0.0000 0.0640
Mo ×3 at 0.3333 0.6667 0.9503
W ×3 at 0.6667 0.3333 0.8957
W ×3 at 0.0000 0.0000 0.0228
W ×3 at 0.6667 0.3333 0.0797
Se ×3 at 0.6667 0.3333 0.0090
Se ×3 at 0.6667 0.3333 0.0365
S ×3 at 0.6667 0.3333 0.9628
S ×3 at 0.6667 0.3333 0.9379
Volume 390.9 Å³ per formula unit, formation energy -434 kJ/mol

MgMo3WTe4Se2S2
Space group Cm (No. 8), 26 atoms in the conventional cell
Cell: a = 5.822 Å, b = 3.361 Å, c = 38.130 Å, β = 90.55 °
Mg ×2 at 0.2774 0.5000 0.2013
Te ×2 at 0.3155 0.5000 0.6987
Te ×2 at 0.2682 0.5000 0.0222
Te ×2 at 0.2743 0.5000 0.1198
Te ×2 at 0.3093 0.5000 0.6011
Mo ×2 at 0.4379 0.0000 0.0710
Mo ×2 at 0.1186 0.0000 0.3097
Mo ×2 at 0.1457 0.0000 0.6500
W ×2 at 0.3024 0.5000 0.4717
Se ×2 at 0.1330 0.0000 0.4287
Se ×2 at 0.1385 0.0000 0.5148
S ×2 at 0.2878 0.5000 0.3487
S ×2 at 0.2827 0.5000 0.2706
Volume 373.0 Å³ per formula unit, formation energy -554 kJ/mol

MgMo2WTe2Se2S2
Space group Cm (No. 8), 20 atoms in the conventional cell
Cell: a = 5.744 Å, b = 3.316 Å, c = 22.212 Å, β = 90.06 °
Mg ×2 at 0.8362 0.5000 0.1296
Te ×2 at 0.8313 0.5000 0.4414
Te ×2 at 0.8306 0.5000 0.2715
Mo ×2 at 0.1707 0.5000 0.9423
Mo ×2 at 0.8358 0.5000 0.6628
W ×2 at 0.1643 0.5000 0.3563
Se ×2 at 0.1688 0.5000 0.5884
Se ×2 at 0.1695 0.5000 0.7372
S ×2 at 0.8376 0.5000 0.0100
S ×2 at 0.8371 0.5000 0.8747
Volume 211.6 Å³ per formula unit, formation energy -475 kJ/mol

MgMoW3Te2Se4S2
Space group Cm (No. 8), 26 atoms in the conventional cell
Cell: a = 5.704 Å, b = 3.292 Å, c = 29.028 Å, β = 93.76 °
Mg ×2 at 0.9948 0.5000 0.1360
Te ×2 at 0.9630 0.5000 0.0294
Te ×2 at 0.4194 0.0000 0.8989
Mo ×2 at 0.2746 0.5000 0.9643
W ×2 at 0.1184 0.5000 0.5106
W ×2 at 0.3622 0.0000 0.7274
W ×2 at 0.2126 0.0000 0.2942
Se ×2 at 0.1763 0.5000 0.6699
Se ×2 at 0.0267 0.5000 0.2366
Se ×2 at 0.2148 0.5000 0.7849
Se ×2 at 0.0651 0.5000 0.3518
S ×2 at 0.3026 0.0000 0.5632
S ×2 at 0.2675 0.0000 0.4581
Volume 271.9 Å³ per formula unit, formation energy -652 kJ/mol